Relaxed crystal structures (computed, machine-learned potential, ±1.2 kcal/mol per atom)

### CaAs3F15
Space group P2_12_12_1 (No. 19), 76 atoms in the conventional cell
Cell: a = 9.892 Å, b = 10.334 Å, c = 10.879 Å
Ca ×4 at 0.0015 0.6326 0.8706
As ×4 at 0.7558 0.5620 0.1568
As ×4 at 0.7424 0.9346 0.8464
As ×4 at 0.9696 0.2565 0.9875
F ×4 at 0.6561 0.5022 0.2764
F ×4 at 0.8530 0.0112 0.7449
F ×4 at 0.8402 0.4183 0.1513
F ×4 at 0.6274 0.0533 0.8243
F ×4 at 0.6667 0.7081 0.1636
F ×4 at 0.8651 0.8144 0.8679
F ×4 at 0.0172 0.4146 0.9502
F ×4 at 0.0193 0.2049 0.8408
F ×4 at 0.8679 0.6228 0.2585
F ×4 at 0.6789 0.8452 0.7295
F ×4 at 0.6398 0.5091 0.0529
F ×4 at 0.8153 0.0156 0.9661
F ×4 at 0.8517 0.6239 0.0356
F ×4 at 0.6382 0.8546 0.9512
F ×4 at 0.8064 0.2785 0.9429
Volume 278.0 Å³ per formula unit, formation energy -1147 kcal/mol

### CaFeAsF
Space group P4/nmm (No. 129), 8 atoms in the conventional cell, origin choice 2
Cell: a = 3.857 Å, c = 8.507 Å
Ca ×2 at 0.7500 0.7500 0.1528
Fe ×2 at 0.7500 0.2500 0.5000
As ×2 at 0.7500 0.7500 0.6650
F ×2 at 0.7500 0.2500 0.0000
Volume 63.3 Å³ per formula unit, formation energy -180 kcal/mol
Same arrangement of atoms: CuUPO, SrCuTeF, NdMnPO, BaCdAsF

### Ca2FeAs2F
Space group R3m (No. 160), 18 atoms in the conventional cell
Cell: a = 3.852 Å, c = 27.250 Å
Ca ×3 at 0.6667 0.3333 0.4190
Ca ×3 at 0.3333 0.6667 0.2944
Fe ×3 at 0.3333 0.6667 0.5260
As ×3 at 0.0000 0.0000 0.2317
As ×3 at 0.0000 0.0000 0.4854
F ×3 at 0.3333 0.6667 0.3772
Volume 116.8 Å³ per formula unit, formation energy -184 kcal/mol

### CaHAs2F13
Space group P2_1/c (No. 14), 68 atoms in the conventional cell
Cell: a = 9.520 Å, b = 9.290 Å, c = 10.439 Å, β = 102.75 °
Ca ×4 at 0.2545 0.1628 0.0112
As ×4 at 0.4910 0.6715 0.6777
As ×4 at 0.9958 0.3625 0.7011
H ×4 at 0.1915 0.0258 0.5868
F ×4 at 0.3894 0.5489 0.5691
F ×4 at 0.4550 0.5824 0.8069
F ×4 at 0.3977 0.2918 0.7176
F ×4 at 0.4606 0.2565 0.9557
F ×4 at 0.3499 0.7840 0.6625
F ×4 at 0.3565 0.0668 0.8205
F ×4 at 0.2426 0.4207 0.0369
F ×4 at 0.1442 0.4653 0.6937
F ×4 at 0.1452 0.7534 0.8019
F ×4 at 0.1079 0.2513 0.8137
F ×4 at 0.0401 0.2639 0.5729
F ×4 at 0.1081 0.9753 0.9154
F ×4 at 0.0415 0.9649 0.6745
Volume 225.1 Å³ per formula unit, formation energy -1014 kcal/mol